Reaction energies between solids at 0 K (calculated, from a machine-learned potential)

3 MgS + 2 AlCl3 = 3 MgCl2 + Al2S3
Formation energies (kJ/mol): MgS -337; AlCl3 -711; MgCl2 -644; Al2S3 -638.
ΔE = 3×(-644) + 1×(-638) − 3×(-337) − 2×(-711) = -137 ± 30 kJ/mol

Mg3N2 + 2 GaF3 = 3 MgF2 + 2 GaN
Formation energies (kJ/mol): Mg3N2 -437.5; GaF3 -1135.1; MgF2 -1127.3; GaN -131.9.
ΔE = 3×(-1127.3) + 2×(-131.9) − 1×(-437.5) − 2×(-1135.1) ≈ -938 ± 40 kJ/mol

MgSe + CdCl2 = MgCl2 + CdSe
Formation energies (kJ/mol): MgSe -294; CdCl2 -394; MgCl2 -644; CdSe -145.
ΔE = 1×(-644) + 1×(-145) − 1×(-294) − 1×(-394) = -101 ± 14 kJ/mol

6 AgCl + Y2Se3 = 3 Ag2Se + 2 YCl3
Formation energies (kJ/mol): AgCl -127.46; Y2Se3 -1059.67; Ag2Se -41.42; YCl3 -1017.90.
ΔE = 3×(-41.42) + 2×(-1017.90) − 6×(-127.46) − 1×(-1059.67) ≈ -336 ± 50 kJ/mol

CaCl2 + BaF2 = CaF2 + BaCl2
Formation energies (kJ/mol): CaCl2 -801; BaF2 -1214; CaF2 -1233; BaCl2 -865.
ΔE = 1×(-1233) + 1×(-865) − 1×(-801) − 1×(-1214) = -83 ± 4 kJ/mol

2 ZnI2 + HfBr4 = 2 ZnBr2 + HfI4
Formation energies (kJ/mol): ZnI2 -217.1; HfBr4 -708.7; ZnBr2 -320.4; HfI4 -496.3.
ΔE = 2×(-320.4) + 1×(-496.3) − 2×(-217.1) − 1×(-708.7) ≈ 6 ± 8 kJ/mol

Ag2O + ZnBr2 = 2 AgBr + ZnO
Formation energies (kJ/mol): Ag2O -35; ZnBr2 -320; AgBr -94; ZnO -352.
ΔE = 2×(-94) + 1×(-352) − 1×(-35) − 1×(-320) = -185 ± 10 kJ/mol

Al2Se3 + Gd2Te3 = Al2Te3 + Gd2Se3
Formation energies (kJ/mol): Al2Se3 -508; Gd2Te3 -791; Al2Te3 -273; Gd2Se3 -1044.
ΔE = 1×(-273) + 1×(-1044) − 1×(-508) − 1×(-791) = -18 ± 30 kJ/mol

2 MgO + ZrBr4 = 2 MgBr2 + ZrO2
Formation energies (kJ/mol): MgO -604; ZrBr4 -697; MgBr2 -512; ZrO2 -1100.
ΔE = 2×(-512) + 1×(-1100) − 2×(-604) − 1×(-697) = -219 ± 14 kJ/mol

2 NdBr3 + Gd2S3 = Nd2S3 + 2 GdBr3
Formation energies (kJ/mol): NdBr3 -842; Gd2S3 -1155; Nd2S3 -1168; GdBr3 -811.
ΔE = 1×(-1168) + 2×(-811) − 2×(-842) − 1×(-1155) = 49 ± 30 kJ/mol